# Crystal structure (computed, ±0.7 kcal/mol per atom)

CaV2O6
Space group C2/m (No. 12), 18 atoms in the conventional cell
Cell: a = 9.967 Å, b = 3.657 Å, c = 7.050 Å, β = 104.58 °
Ca ×2 at 0.5000 0.5000 0.0000; neighbours 6 O at 2.33 Å
V ×4 at 0.7330 0.5000 0.6694; neighbours 5 O at 1.63–1.97 Å
O ×4 at 0.7535 0.0000 0.6051; neighbours 3 V at 1.91–1.97 Å
O ×4 at 0.8561 0.5000 0.8818; neighbours 1 V at 1.68 Å, 2 Ca at 2.34 Å
O ×4 at 0.5822 0.5000 0.7186; neighbours 1 V at 1.63 Å, 1 Ca at 2.33 Å
Volume 124.3 Å³ per formula unit, formation energy -562 kcal/mol

# Crystal structure (±0.03 eV/atom)

Ca3V2O8
Space group R3 (No. 146), 273 atoms in the conventional cell
Cell: a = 10.745 Å, c = 37.901 Å
Ca ×3 at 0.0000 0.0000 0.2656; neighbours 6 O at 2.26–2.28 Å
Ca ×9 at 0.1937 0.8006 0.0028; neighbours 7 O at 2.29–2.62 Å
Ca ×9 at 0.2125 0.8285 0.1066; neighbours 8 O at 2.37–2.81 Å
Ca ×9 at 0.5288 0.0608 0.1698; neighbours 8 O at 2.31–3.11 Å
Ca ×9 at 0.7179 0.8758 0.2007; neighbours 8 O at 2.30–3.01 Å
Ca ×9 at 0.5505 0.0732 0.2768; neighbours 9 O at 2.41–2.87 Å
Ca ×3 at 0.3333 0.6667 0.2416; neighbours 6 O at 2.40–2.73 Å
Ca ×9 at 0.7932 0.6160 0.0354; neighbours 8 O at 2.35–2.96 Å
Ca ×3 at 0.6667 0.3333 0.1004; neighbours 6 O at 2.27–2.30 Å
V ×3 at 0.0000 0.0000 0.0000; neighbours 4 O at 1.72 Å
V ×9 at 0.8510 0.2005 0.2355; neighbours 4 O at 1.69–1.72 Å
V ×9 at 0.5165 0.9842 0.0687; neighbours 4 O at 1.70–1.71 Å
V ×3 at 0.3333 0.6667 0.1651; neighbours 4 O at 1.68–1.72 Å
V ×9 at 0.6333 0.8366 0.2989; neighbours 4 O at 1.68–1.74 Å
V ×9 at 0.8271 0.6879 0.1336; neighbours 4 O at 1.69–1.73 Å
O ×9 at 0.9204 0.0938 0.2231; neighbours 1 V at 1.72 Å, 3 Ca at 2.28–2.48 Å
O ×9 at 0.8203 0.1943 0.2797; neighbours 1 V at 1.70 Å, 3 Ca at 2.34–2.66 Å
O ×9 at 0.0851 0.1858 0.3038; neighbours 1 V at 1.72 Å, 3 Ca at 2.26–2.62 Å
O ×9 at 0.1593 0.0088 0.0109; neighbours 1 V at 1.72 Å, 3 Ca at 2.37–2.87 Å
O ×9 at 0.3546 0.8920 0.0483; neighbours 1 V at 1.70 Å, 3 Ca at 2.29–2.96 Å
O ×9 at 0.6394 0.9339 0.0574; neighbours 1 V at 1.71 Å, 3 Ca at 2.37–2.72 Å
O ×9 at 0.2850 0.0834 0.0911; neighbours 1 V at 1.69 Å, 2 Ca at 2.35–2.51 Å
O ×9 at 0.4862 0.9583 0.1127; neighbours 1 V at 1.70 Å, 3 Ca at 2.37–2.81 Å
O ×9 at 0.7680 0.9966 0.1457; neighbours 1 V at 1.70 Å, 3 Ca at 2.37–3.11 Å
O ×9 at 0.2771 0.9864 0.1569; neighbours 1 V at 1.73 Å, 3 Ca at 2.30–2.45 Å
O ×3 at 0.3333 0.6667 0.1207; neighbours 1 V at 1.68 Å, 3 Ca at 2.69 Å
O ×9 at 0.6883 0.1347 0.2165; neighbours 1 V at 1.69 Å, 3 Ca at 2.31–3.01 Å
O ×9 at 0.4806 0.8146 0.1829; neighbours 1 V at 1.72 Å, 3 Ca at 2.39–2.73 Å
O ×9 at 0.3977 0.0228 0.2258; neighbours 1 V at 1.72 Å, 3 Ca at 2.42–2.76 Å
O ×9 at 0.5736 0.8464 0.2568; neighbours 1 V at 1.74 Å, 3 Ca at 2.40–2.68 Å
O ×9 at 0.3353 0.8790 0.3126; neighbours 1 V at 1.68 Å, 2 Ca at 2.42–2.59 Å
O ×9 at 0.6120 0.9594 0.3230; neighbours 1 V at 1.71 Å, 3 Ca at 2.35–2.43 Å
O ×9 at 0.8388 0.4295 0.0571; neighbours 1 V at 1.71 Å, 3 Ca at 2.30–2.45 Å
O ×9 at 0.7585 0.5084 0.1422; neighbours 1 V at 1.72 Å, 3 Ca at 2.27–2.49 Å
O ×3 at 0.6667 0.3333 0.2879; neighbours 1 V at 1.72 Å, 3 Ca at 2.46 Å
Volume 180.5 Å³ per formula unit, formation energy -3.033 eV/atom